# Crystal structures (calculated, ±4 kJ/mol per atom)

### CaMo2O5
Space group Cmcm (No. 63), 32 atoms in the conventional cell
Cell: a = 3.858 Å, b = 11.333 Å, c = 11.410 Å
Ca ×4 at 0.5000 0.3850 0.7500; neighbours 6 O at 2.21–2.46 Å
Mo ×8 at 0.0000 0.1903 0.5973; neighbours 5 O at 1.71–2.10 Å
O ×4 at 0.5000 0.2098 0.2500; neighbours 2 Mo at 2.08 Å, 2 Ca at 2.21 Å
O ×8 at 0.0000 0.2404 0.0744; neighbours 3 Mo at 2.04–2.10 Å, 1 Ca at 2.46 Å
O ×8 at 0.0000 0.0413 0.6186; neighbours 1 Mo at 1.71 Å, 1 Ca at 2.32 Å
Volume 124.7 Å³ per formula unit, formation energy -1568 kJ/mol

### CaMo2P2O9
Space group Pnma (No. 62), 56 atoms in the conventional cell
Cell: a = 14.793 Å, b = 6.598 Å, c = 7.189 Å
Ca ×4 at 0.2811 0.2500 0.3992; neighbours 7 O at 2.38–2.79 Å
Mo ×4 at 0.3765 0.2500 0.8636; neighbours 6 O at 1.99–2.23 Å
Mo ×4 at 0.5000 0.0000 0.5000; neighbours 6 O at 2.07–2.14 Å
P ×4 at 0.4272 0.7500 0.8747; neighbours 4 O at 1.49–1.57 Å
P ×4 at 0.1906 0.2500 0.9003; neighbours 4 O at 1.53–1.55 Å
O ×8 at 0.8669 0.5570 0.0976; neighbours 1 P at 1.53 Å, 1 Mo at 2.12 Å, 1 Ca at 2.39 Å
O ×4 at 0.9803 0.7500 0.8138; neighbours 1 P at 1.57 Å, 2 Mo at 2.14 Å
O ×4 at 0.4375 0.2500 0.6163; neighbours 3 Mo at 1.99–2.07 Å, 1 Ca at 2.79 Å
O ×4 at 0.2503 0.2500 0.7243; neighbours 1 P at 1.54 Å, 1 Mo at 2.12 Å, 1 Ca at 2.38 Å
O ×8 at 0.8630 0.9325 0.6237; neighbours 1 P at 1.53 Å, 1 Mo at 2.11 Å, 1 Ca at 2.45 Å
O ×4 at 0.5068 0.2500 0.9681; neighbours 1 P at 1.49 Å, 1 Mo at 2.07 Å
O ×4 at 0.2396 0.7500 0.5612; neighbours 1 P at 1.55 Å, 1 Mo at 2.23 Å, 1 Ca at 2.45 Å
Volume 175.4 Å³ per formula unit, formation energy -3276 kJ/mol

### CaMo3P3O13
Space group P2_1/m (No. 11), 40 atoms in the conventional cell
Cell: a = 7.405 Å, b = 6.554 Å, c = 10.587 Å, β = 99.37 °
Ca ×2 at 0.1592 0.2500 0.6941; neighbours 7 O at 2.47–2.57 Å
Mo ×2 at 0.8511 0.7500 0.7111; neighbours 6 O at 1.97–2.23 Å
Mo ×2 at 0.2595 0.7500 0.9394; neighbours 5 O at 2.04–2.10 Å
Mo ×2 at 0.5000 0.0000 0.5000; neighbours 6 O at 2.05–2.15 Å
P ×2 at 0.7202 0.7500 0.9983; neighbours 4 O at 1.53–1.54 Å
P ×2 at 0.2483 0.7500 0.2629; neighbours 4 O at 1.50–1.57 Å
P ×2 at 0.8262 0.2500 0.3906; neighbours 4 O at 1.52–1.55 Å
O ×2 at 0.8578 0.2500 0.2490; neighbours 1 P at 1.55 Å, 2 Mo at 2.04–2.13 Å
O ×4 at 0.2472 0.0666 0.9094; neighbours 1 P at 1.54 Å, 1 Mo at 2.10 Å, 1 Ca at 2.57 Å
O ×2 at 0.3185 0.7500 0.1375; neighbours 1 P at 1.50 Å, 1 Mo at 2.07 Å
O ×4 at 0.7264 0.0516 0.4092; neighbours 1 P at 1.52 Å, 1 Mo at 2.09 Å, 1 Ca at 2.47 Å
O ×2 at 0.1338 0.2500 0.0903; neighbours 1 P at 1.54 Å, 1 Mo at 2.09 Å
O ×2 at 0.3922 0.2500 0.3977; neighbours 3 Mo at 1.97–2.05 Å
O ×2 at 0.5294 0.7500 0.9181; neighbours 1 P at 1.53 Å, 1 Mo at 2.05 Å
O ×4 at 0.1265 0.5686 0.2841; neighbours 1 P at 1.53 Å, 1 Mo at 2.09 Å, 1 Ca at 2.47 Å
O ×2 at 0.0211 0.2500 0.4652; neighbours 1 P at 1.53 Å, 1 Mo at 2.23 Å, 1 Ca at 2.47 Å
O ×2 at 0.5786 0.2500 0.6292; neighbours 1 P at 1.57 Å, 2 Mo at 2.15 Å
Volume 253.5 Å³ per formula unit, formation energy -4435 kJ/mol

### CaMo2P2O10
Space group C2/c (No. 15), 60 atoms in the conventional cell
Cell: a = 7.406 Å, b = 11.974 Å, c = 8.723 Å, β = 114.95 °
Ca ×4 at 0.5000 0.3753 0.2500; neighbours 8 O at 2.44–2.61 Å
Mo ×4 at 0.5000 0.0000 0.0000; neighbours 6 O at 1.93–2.13 Å
Mo ×4 at 0.2500 0.2500 0.5000; neighbours 6 O at 1.82–2.11 Å
P ×8 at 0.7958 0.1252 0.3411; neighbours 4 O at 1.53 Å
O ×8 at 0.3083 0.1136 0.0411; neighbours 1 P at 1.53 Å, 1 Mo at 2.10 Å, 1 Ca at 2.61 Å
O ×8 at 0.4125 0.1297 0.5809; neighbours 2 Mo at 1.82–1.93 Å
O ×8 at 0.2178 0.2709 0.7278; neighbours 1 P at 1.54 Å, 1 Mo at 2.11 Å, 1 Ca at 2.44 Å
O ×8 at 0.9824 0.1376 0.0414; neighbours 1 P at 1.53 Å, 1 Mo at 2.09 Å, 1 Ca at 2.60 Å
O ×8 at 0.7618 0.9786 0.7284; neighbours 1 P at 1.54 Å, 1 Mo at 2.13 Å, 1 Ca at 2.44 Å
Volume 175.3 Å³ per formula unit, formation energy -3578 kJ/mol

### Ca2Pr4Mo6O21
Space group Fdd2 (No. 43), 264 atoms in the conventional cell
Cell: a = 10.381 Å, b = 31.120 Å, c = 10.374 Å
Ca ×16 at 0.1224 0.4592 0.8349; neighbours 8 O at 2.21–2.64 Å
Pr ×16 at 0.6231 0.2911 0.8369; neighbours 8 O at 2.24–2.57 Å
Pr ×16 at 0.1310 0.1246 0.8295; neighbours 8 O at 2.26–2.59 Å
Mo ×16 at 0.1239 0.4583 0.3330; neighbours 6 O at 1.99–2.03 Å
Mo ×16 at 0.1237 0.2915 0.8323; neighbours 6 O at 1.96–2.02 Å
Mo ×16 at 0.1269 0.1253 0.3326; neighbours 6 O at 1.99–2.02 Å
O ×8 at 0.0000 0.0000 0.2099; neighbours 2 Ca at 2.21 Å, 2 Pr at 2.24 Å
O ×16 at 0.9964 0.3326 0.2080; neighbours 1 Ca at 2.23 Å, 3 Pr at 2.26–2.28 Å
O ×16 at 0.9980 0.2671 0.7099; neighbours 2 Mo at 1.97–1.99 Å, 1 Pr at 2.57 Å, 1 Ca at 2.59 Å
O ×16 at 0.0045 0.1002 0.2056; neighbours 2 Mo at 1.99 Å, 1 Pr at 2.55 Å, 1 Ca at 2.64 Å
O ×16 at 0.9975 0.4310 0.2084; neighbours 2 Mo at 2.02 Å, 2 Pr at 2.52–2.54 Å
O ×16 at 0.9988 0.3333 0.9093; neighbours 2 Mo at 2.00 Å, 1 Pr at 2.52 Å, 1 Ca at 2.61 Å
O ×8 at 0.0000 0.0000 0.9132; neighbours 2 Mo at 2.01 Å, 2 Pr at 2.57 Å
O ×16 at 0.9974 0.3336 0.5027; neighbours 2 Mo at 2.01 Å, 2 Pr at 2.53–2.59 Å
O ×8 at 0.0000 0.0000 0.5172; neighbours 2 Mo at 1.96 Å, 2 Ca at 2.61 Å
O ×16 at 0.7920 0.3332 0.7076; neighbours 2 Mo at 2.01 Å, 2 Pr at 2.57 Å
O ×16 at 0.3012 0.1664 0.7079; neighbours 2 Mo at 2.00 Å, 1 Pr at 2.53 Å, 1 Ca at 2.58 Å
O ×16 at 0.7997 0.0002 0.7089; neighbours 2 Mo at 1.99 Å, 1 Pr at 2.54 Å, 1 Ca at 2.59 Å
Volume 418.9 Å³ per formula unit, formation energy -8738 kJ/mol

### Ca2TaMoO6
Space group P2_1/m (No. 11), 20 atoms in the conventional cell
Cell: a = 5.462 Å, b = 7.819 Å, c = 5.646 Å, β = 90.13 °
Ca ×2 at 0.9892 0.7500 0.9547; neighbours 8 O at 2.28–2.75 Å
Ca ×2 at 0.5111 0.7500 0.4391; neighbours 8 O at 2.34–2.72 Å
Ta ×2 at 0.0000 0.0000 0.5000; neighbours 6 O at 1.96–2.03 Å
Mo ×2 at 0.5000 0.0000 0.0000; neighbours 6 O at 2.04–2.11 Å
O ×4 at 0.1901 0.4504 0.7875; neighbours 1 Ta at 1.96 Å, 1 Mo at 2.11 Å, 3 Ca at 2.35–2.75 Å
O ×4 at 0.7083 0.5479 0.6924; neighbours 1 Ta at 1.97 Å, 1 Mo at 2.11 Å, 3 Ca at 2.39–2.72 Å
O ×2 at 0.9071 0.2500 0.4684; neighbours 2 Ta at 2.03 Å, 2 Ca at 2.34–2.46 Å
O ×2 at 0.3981 0.7500 0.0381; neighbours 2 Mo at 2.04 Å, 2 Ca at 2.28–2.35 Å
Volume 120.6 Å³ per formula unit, formation energy -2835 kJ/mol

### CaUMo4O16
Space group P2/c (No. 13), 44 atoms in the conventional cell
Cell: a = 8.198 Å, b = 6.647 Å, c = 13.995 Å, β = 125.29 °
Ca ×2 at 0.5000 0.2958 0.2500; neighbours 7 O at 2.30–2.40 Å
U ×2 at 0.0000 0.7042 0.7500; neighbours 7 O at 1.80–2.36 Å
Mo ×4 at 0.2035 0.8312 0.4076; neighbours 6 O at 1.71–2.40 Å
Mo ×4 at 0.6996 0.8303 0.4038; neighbours 6 O at 1.71–2.39 Å
O ×4 at 0.8125 0.1491 0.0668; neighbours 2 Mo at 1.91–2.16 Å, 1 U at 2.31 Å
O ×4 at 0.9075 0.1508 0.9034; neighbours 2 Mo at 1.71–2.40 Å
O ×4 at 0.3629 0.4193 0.6247; neighbours 1 Mo at 1.71 Å, 1 Ca at 2.38 Å
O ×4 at 0.6866 0.1490 0.4371; neighbours 2 Mo at 1.81–2.18 Å, 1 Ca at 2.35 Å
O ×4 at 0.4068 0.8447 0.4024; neighbours 2 Mo at 1.71–2.39 Å
O ×2 at 0.5000 0.9349 0.2500; neighbours 2 Mo at 1.93 Å, 1 Ca at 2.40 Å
O ×2 at 0.0000 0.9401 0.2500; neighbours 2 Mo at 1.98 Å, 1 U at 2.36 Å
O ×4 at 0.1292 0.4211 0.8722; neighbours 1 Mo at 1.76 Å, 1 U at 2.34 Å
O ×4 at 0.2165 0.7012 0.7467; neighbours 1 U at 1.80 Å, 1 Ca at 2.30 Å
Volume 311.2 Å³ per formula unit, formation energy -5130 kJ/mol

### Ca2MoWO6
Space group C2/m (No. 12), 20 atoms in the conventional cell
Cell: a = 9.521 Å, b = 5.529 Å, c = 5.558 Å, β = 125.47 °
Ca ×4 at 0.7504 0.5000 0.2669; neighbours 11 O at 2.34–3.11 Å
Mo ×2 at 0.5000 0.0000 0.0000; neighbours 6 O at 2.05–2.06 Å
W ×2 at 0.0000 0.0000 0.5000; neighbours 6 O at 1.96 Å
O ×8 at 0.0521 0.7548 0.3086; neighbours 1 W at 1.96 Å, 1 Mo at 2.05 Å, 4 Ca at 2.44–3.11 Å
O ×4 at 0.7576 0.0000 0.1616; neighbours 1 W at 1.96 Å, 1 Mo at 2.06 Å, 3 Ca at 2.34–2.83 Å
Volume 119.2 Å³ per formula unit, formation energy -2480 kJ/mol